# Lowest-energy products of mixtures of solids, 0 K (calculated)

3 PdSe + 2 Pm = 3 Pd + Pm2Se3
Formation energies (kcal/mol): PdSe -18; Pm 0; Pd 0; Pm2Se3 -258.
ΔE = 3×(0) + 1×(-258) − 3×(-18) − 2×(0) = -204 ± 7 kcal/mol

TbBr3 + HgBr2: no products of lower energy found

CeBr3 + 2 RbBr = Rb2CeBr5
Formation energies (kcal/mol): CeBr3 -207; RbBr -93; Rb2CeBr5 -402.
ΔE = 1×(-402) − 1×(-207) − 2×(-93) = -9 ± 1.3 kcal/mol

TcS2 + Th = Tc + ThS2
Formation energies (kcal/mol): TcS2 -47.7; Th 0.0; Tc 0.0; ThS2 -159.5.
ΔE = 1×(0.0) + 1×(-159.5) − 1×(-47.7) − 1×(0.0) ≈ -112 ± 8 kcal/mol

ScI3 + PtI4: no products of lower energy found

CeBr3 + CsBr: no products of lower energy found

2 PuS2 + In = InS + Pu2S3
Formation energies (kcal/mol): PuS2 -124.7; In 0.0; InS -31.4; Pu2S3 -250.6.
ΔE = 1×(-31.4) + 1×(-250.6) − 2×(-124.7) − 1×(0.0) ≈ -33 ± 14 kcal/mol

3 ZrO2 + 2 Er2O3 = Er4Zr3O12
Formation energies (kcal/mol): ZrO2 -262.9; Er2O3 -454.0; Er4Zr3O12 -1713.3.
ΔE = 1×(-1713.3) − 3×(-262.9) − 2×(-454.0) ≈ -17 ± 7 kcal/mol


6 PdSe + 7 Al → 3 Pd2Al + 2 Al2Se3
Formation energies (kJ/mol): PdSe -74.8; Al 0.0; Pd2Al -253.4; Al2Se3 -508.5.
ΔE = 3×(-253.4) + 2×(-508.5) − 6×(-74.8) − 7×(0.0) ≈ -1328 ± 70 kJ/mol

EuCl2 + V: no products of lower energy found

MnTe + Pb: no products of lower energy found

3 PuTe2 + 4 Ho → Pu + 4 HoTe + 2 PuTe
Formation energies (kJ/mol): PuTe2 -371.1; Ho 0.0; Pu 0.0; HoTe -296.4; PuTe -278.9.
ΔE = 1×(0.0) + 4×(-296.4) + 2×(-278.9) − 3×(-371.1) − 4×(0.0) ≈ -630 ± 50 kJ/mol

Dy2Te3 + Cr2Te3: no products of lower energy found

TcBr4 + SmBr3: no products of lower energy found

4 CCl3 + 3 W → 4 C + 3 WCl4
Formation energies (kJ/mol): CCl3 -110.5; W 0.0; C 0.0; WCl4 -466.8.
ΔE = 4×(0.0) + 3×(-466.8) − 4×(-110.5) − 3×(0.0) ≈ -958 ± 40 kJ/mol

BiCl3 + PCl3: no products of lower energy found

SnF4 + PrF3: no products of lower energy found

CF4 + InF3: no products of lower energy found


# JPd2Si, J = Ce, Pr, Nd, Sm, Tb, Dy, Ho, Er, Tm and Lu, space group Pnma (No. 62) (±0.05 eV/atom)

| compound | a (Å) | b (Å) | c (Å) | formation energy from the elements (eV/atom) |
| --- | --- | --- | --- | --- |
| CePd2Si | 7.638 | 6.800 | 5.591 | -0.968 |
| PrPd2Si | 7.568 | 6.834 | 5.614 | -0.965 |
| NdPd2Si | 7.530 | 6.839 | 5.583 | -0.969 |
| SmPd2Si | 7.466 | 6.851 | 5.525 | -0.982 |
| TbPd2Si | 7.364 | 6.866 | 5.461 | -1.006 |
| DyPd2Si | 7.331 | 6.872 | 5.439 | -1.015 |
| HoPd2Si | 7.293 | 6.876 | 5.425 | -1.024 |
| ErPd2Si | 7.262 | 6.881 | 5.407 | -1.028 |
| TmPd2Si | 7.236 | 6.884 | 5.399 | -1.022 |
| LuPd2Si | 7.155 | 6.891 | 5.384 | -1.016 |